Relaxed crystal structures (computed, ±5 kJ/mol per atom)

Mg14MnCu
Space group Amm2 (No. 38), 32 atoms in the conventional cell
Cell: a = 9.996 Å, b = 6.275 Å, c = 10.799 Å
Mg ×2 at 0.0000 0.5000 0.6646; neighbours 12 Mg at 3.09–3.22 Å
Mg ×2 at 0.0000 0.0000 0.6657; neighbours 12 Mg at 3.11–3.20 Å
Mg ×4 at 0.5000 0.2523 0.9104; neighbours 8 Mg at 3.01–3.17 Å, 2 Mn at 3.04–3.20 Å, 2 Cu at 3.05–3.19 Å
Mg ×4 at 0.0000 0.2490 0.9178; neighbours 12 Mg at 3.09–3.24 Å
Mg ×8 at 0.2673 0.2533 0.0873; neighbours 1 Cu at 2.93 Å, 1 Mn at 2.95 Å, 10 Mg at 3.01–3.24 Å
Mg ×4 at 0.2512 0.5000 0.8317; neighbours 1 Mn at 3.05 Å, 11 Mg at 3.05–3.17 Å
Mg ×4 at 0.2578 0.0000 0.8312; neighbours 1 Cu at 2.99 Å, 11 Mg at 3.02–3.19 Å
Mn ×2 at 0.5000 0.5000 0.6681; neighbours 10 Mg at 2.95–3.20 Å, 2 Cu at 3.14 Å
Cu ×2 at 0.5000 0.0000 0.6688; neighbours 10 Mg at 2.93–3.19 Å, 2 Mn at 3.14 Å
Volume 338.7 Å³ per formula unit, formation energy 72 kJ/mol

Cs2CuH12S2O14
Space group P2_1/c (No. 14), 62 atoms in the conventional cell
Cell: a = 6.245 Å, b = 12.631 Å, c = 9.385 Å, β = 106.02 °
Cs ×4 at 0.1462 0.3543 0.3852; neighbours 12 O at 3.07–4.03 Å
Cu ×2 at 0.5000 0.0000 0.5000; neighbours 6 O at 1.96–2.31 Å
H ×4 at 0.1859 0.0963 0.3086; neighbours 1 O at 0.98 Å
H ×4 at 0.4184 0.1279 0.2807; neighbours 1 O at 0.98 Å
H ×4 at 0.5756 0.0981 0.7938; neighbours 1 O at 0.97 Å
H ×4 at 0.5144 0.1857 0.6742; neighbours 1 O at 0.98 Å
H ×4 at 0.1717 0.9390 0.5928; neighbours 1 O at 0.98 Å
H ×4 at 0.1937 0.8629 0.4664; neighbours 1 O at 0.98 Å
S ×4 at 0.7628 0.1444 0.1199; neighbours 4 O at 1.47–1.49 Å
O ×4 at 0.8884 0.2398 0.1013; neighbours 1 S at 1.47 Å, 2 Cs at 3.07–3.15 Å
O ×4 at 0.7127 0.0797 0.9848; neighbours 1 S at 1.47 Å, 3 Cs at 3.13–3.50 Å
O ×4 at 0.9015 0.0811 0.2449; neighbours 1 S at 1.49 Å, 2 Cs at 3.10–3.86 Å
O ×4 at 0.5544 0.1760 0.1546; neighbours 1 S at 1.48 Å, 1 Cs at 3.08 Å
O ×4 at 0.3436 0.1113 0.3571; neighbours 2 H at 0.98 Å, 1 Cu at 2.00 Å, 1 Cs at 3.34 Å
O ×4 at 0.4876 0.1114 0.6923; neighbours 2 H at 0.97 Å, 1 Cu at 2.31 Å, 2 Cs at 3.18–4.03 Å
O ×4 at 0.2120 0.9370 0.4989; neighbours 2 H at 0.98 Å, 1 Cu at 1.96 Å, 1 Cs at 3.83 Å
Volume 355.8 Å³ per formula unit, formation energy -4243 kJ/mol

Li4Co6Ti3O18
Space group Pmc2_1 (No. 26), 62 atoms in the conventional cell
Cell: a = 2.836 Å, b = 8.797 Å, c = 23.455 Å
Li ×2 at 0.5000 0.9597 0.9884; neighbours 5 O at 2.07–2.14 Å
Li ×2 at 0.5000 0.8991 0.2071; neighbours 7 O at 2.15–2.25 Å
Li ×2 at 0.5000 0.4324 0.5058; neighbours 5 O at 2.02–2.05 Å
Li ×2 at 0.5000 0.3678 0.2813; neighbours 6 O at 2.06–2.32 Å
Ti ×2 at 0.5000 0.7336 0.1005; neighbours 6 O at 1.88–2.01 Å, 2 Ti at 2.84 Å
Ti ×2 at 0.5000 0.2367 0.3944; neighbours 6 O at 1.88–2.02 Å, 2 Ti at 2.84 Å
Ti ×2 at 0.0000 0.4516 0.6905; neighbours 6 O at 1.91–2.04 Å, 2 Ti at 2.84 Å
Co ×2 at 0.5000 0.7381 0.5098; neighbours 6 O at 1.84–2.08 Å
Co ×2 at 0.5000 0.7449 0.3109; neighbours 5 O at 1.86–2.09 Å
Co ×2 at 0.0000 0.9198 0.5890; neighbours 6 O at 1.83–1.89 Å
Co ×2 at 0.0000 0.9281 0.8032; neighbours 6 O at 1.85–1.95 Å
Co ×2 at 0.5000 0.1992 0.1840; neighbours 6 O at 1.82–2.05 Å
Co ×2 at 0.0000 0.4051 0.9210; neighbours 6 O at 1.82–1.92 Å
O ×2 at 0.5000 0.7312 0.4316; neighbours 3 Co at 1.84–1.87 Å
O ×2 at 0.5000 0.7792 0.5972; neighbours 4 Co at 1.89–2.08 Å
O ×2 at 0.0000 0.8279 0.9413; neighbours 2 Ti at 1.88 Å, 2 Li at 2.14 Å
O ×2 at 0.0000 0.7649 0.1598; neighbours 3 Ti at 2.01–2.04 Å, 2 Li at 2.15 Å
O ×2 at 0.0000 0.9330 0.6671; neighbours 3 Co at 1.83–1.88 Å, 2 Li at 2.25 Å
O ×2 at 0.5000 0.8801 0.7559; neighbours 3 Co at 1.82–1.85 Å, 2 Li at 2.25 Å
O ×2 at 0.0000 0.8806 0.5115; neighbours 3 Co at 1.85–1.89 Å, 2 Li at 2.07 Å
O ×2 at 0.0000 0.8648 0.2791; neighbours 3 Co at 1.91 Å, 2 Li at 2.22 Å
O ×2 at 0.5000 0.9661 0.8539; neighbours 2 Co at 1.88 Å, 1 Ti at 2.02 Å
O ×2 at 0.5000 0.9430 0.0788; neighbours 2 Co at 1.88 Å, 1 Ti at 1.91 Å, 1 Li at 2.13 Å
O ×2 at 0.0000 0.3163 0.5515; neighbours 2 Ti at 1.88 Å, 2 Li at 2.05 Å
O ×2 at 0.0000 0.2768 0.3349; neighbours 1 Co at 1.95 Å, 2 Ti at 2.02 Å, 2 Li at 2.06 Å
O ×2 at 0.0000 0.3566 0.8453; neighbours 3 Co at 1.82–1.86 Å
O ×2 at 0.5000 0.4149 0.7450; neighbours 2 Ti at 1.94 Å, 1 Co at 2.09 Å, 1 Li at 2.09 Å
O ×2 at 0.0000 0.4038 0.0021; neighbours 3 Co at 1.90 Å, 2 Li at 2.02 Å
O ×2 at 0.0000 0.3342 0.2042; neighbours 2 Co at 1.91 Å, 1 Ti at 1.91 Å, 2 Li at 2.32 Å
O ×2 at 0.5000 0.4700 0.6359; neighbours 3 Ti at 1.92–1.97 Å
O ×2 at 0.5000 0.4471 0.4190; neighbours 2 Co at 1.92 Å, 1 Ti at 1.94 Å, 1 Li at 2.04 Å
Volume 292.6 Å³ per formula unit, formation energy -5918 kJ/mol